Crystal structures (computed, ±3 kJ/mol per atom)

### Hf2N2O
Space group C2/c (No. 15), 60 atoms in the conventional cell
Cell: a = 9.462 Å, b = 5.443 Å, c = 14.521 Å, β = 90.12 °
Hf ×8 at 0.0012 0.9942 0.1425; neighbours 2 O at 2.07–2.30 Å, 4 N at 2.09–2.26 Å
Hf ×8 at 0.3235 0.9946 0.3096; neighbours 4 N at 2.04–2.24 Å, 2 O at 2.15–2.36 Å
Hf ×8 at 0.3243 0.0010 0.0243; neighbours 4 N at 2.08–2.24 Å, 2 O at 2.12–2.34 Å
N ×8 at 0.3525 0.3498 0.2512; neighbours 4 Hf at 2.04–2.26 Å
N ×8 at 0.3389 0.7032 0.4180; neighbours 4 Hf at 2.08–2.24 Å
N ×8 at 0.3132 0.6505 0.0848; neighbours 4 Hf at 2.10–2.21 Å
O ×8 at 0.4880 0.1497 0.4177; neighbours 4 Hf at 2.07–2.36 Å
O ×4 at 0.0000 0.3035 0.2500; neighbours 4 Hf at 2.15–2.30 Å
Volume 62.3 Å³ per formula unit, formation energy -1122 kJ/mol

### Li3CoB5O10
Space group P-1 (No. 2), 38 atoms in the conventional cell
Cell: a = 6.757 Å, b = 7.132 Å, c = 9.033 Å, α = 99.92 °, β = 101.51 °, γ = 117.38 °
Li ×2 at 0.8058 0.3132 0.2414; neighbours 4 O at 1.90–2.47 Å
Li ×2 at 0.1544 0.2256 0.1669; neighbours 5 O at 2.00–2.42 Å
Li ×2 at 0.9680 0.7938 0.4711; neighbours 4 O at 1.85–2.16 Å
Co ×2 at 0.7970 0.2591 0.8898; neighbours 6 O at 2.00–2.22 Å
B ×2 at 0.7065 0.9290 0.0896; neighbours 3 O at 1.32–1.40 Å
B ×2 at 0.5974 0.7774 0.3059; neighbours 4 O at 1.46 Å
B ×2 at 0.6533 0.8807 0.5989; neighbours 3 O at 1.33–1.40 Å
B ×2 at 0.7617 0.6333 0.1220; neighbours 3 O at 1.34–1.40 Å
B ×2 at 0.2820 0.5591 0.4163; neighbours 3 O at 1.32–1.40 Å
O ×2 at 0.8166 0.1208 0.0627; neighbours 1 B at 1.32 Å, 2 Li at 1.97–2.00 Å, 1 Co at 2.00 Å
O ×2 at 0.7328 0.9216 0.4700; neighbours 2 B at 1.40–1.47 Å, 2 Li at 1.98–2.16 Å
O ×2 at 0.5881 0.9102 0.2005; neighbours 2 B at 1.39–1.47 Å, 1 Co at 2.19 Å, 1 Li at 2.47 Å
O ×2 at 0.7946 0.0025 0.7457; neighbours 1 B at 1.33 Å, 1 Co at 2.05 Å, 1 Li at 2.06 Å
O ×2 at 0.8570 0.5102 0.0874; neighbours 1 B at 1.34 Å, 2 Co at 2.09–2.12 Å, 1 Li at 2.11 Å
O ×2 at 0.3524 0.6214 0.2879; neighbours 2 B at 1.40–1.46 Å, 1 Co at 2.22 Å, 1 Li at 2.42 Å
O ×2 at 0.9139 0.6292 0.6110; neighbours 1 B at 1.32 Å, 3 Li at 1.85–2.32 Å
O ×2 at 0.2813 0.3381 0.7360; neighbours 2 B at 1.37–1.46 Å, 1 Li at 1.97 Å
O ×2 at 0.4279 0.7013 0.5684; neighbours 2 B at 1.40 Å
O ×2 at 0.2833 0.2555 0.9816; neighbours 2 B at 1.40 Å, 1 Li at 2.04 Å
Volume 180.4 Å³ per formula unit, formation energy -4597 kJ/mol

### YbBiO3
Space group R3c (No. 161), 30 atoms in the conventional cell
Cell: a = 6.003 Å, c = 14.971 Å
Yb ×6 at 0.6667 0.3333 0.1101; neighbours 6 O at 2.17–2.30 Å
Bi ×6 at 0.6667 0.3333 0.3181; neighbours 6 O at 2.18–2.72 Å
O ×18 at 0.7317 0.6279 0.2201; neighbours 2 Yb at 2.17–2.30 Å, 2 Bi at 2.18–2.72 Å
Volume 77.9 Å³ per formula unit, formation energy -1159 kJ/mol
Same arrangement of atoms: YBiO3, CaSnS3, ZnPbO3, TmBiO3